Relaxed crystal structures (calculated, from a machine-learned potential, ±3 kJ/mol per atom)

### HfSe2Cl12
Space group Fdd2 (No. 43), 120 atoms in the conventional cell
Cell: a = 11.470 Å, b = 12.639 Å, c = 21.568 Å
Hf ×8 at 0.2500 0.2500 0.8746; neighbours 6 Cl at 2.44 Å
Se ×16 at 0.0091 0.7194 0.7062; neighbours 3 Cl at 2.14 Å
Cl ×16 at 0.3691 0.8459 0.9535; neighbours 1 Se at 2.14 Å
Cl ×16 at 0.1211 0.1601 0.6228; neighbours 1 Hf at 2.46 Å
Cl ×16 at 0.3826 0.8432 0.7793; neighbours 1 Se at 2.16 Å
Cl ×16 at 0.8735 0.0803 0.5467; neighbours 1 Hf at 2.44 Å
Cl ×16 at 0.1228 0.9210 0.7054; neighbours 1 Hf at 2.45 Å
Cl ×16 at 0.1364 0.9146 0.8798; neighbours 1 Se at 2.15 Å
Volume 390.8 Å³ per formula unit, formation energy -1420 kJ/mol

### HfTe7SeCl6
Space group P2_1/c (No. 14), 60 atoms in the conventional cell
Cell: a = 11.472 Å, b = 11.454 Å, c = 15.190 Å, β = 110.40 °
Hf ×4 at 0.2935 0.7091 0.3969; neighbours 6 Cl at 2.42–2.48 Å
Te ×4 at 0.8799 0.6269 0.2714; neighbours 2 Te at 2.72 Å
Te ×4 at 0.3462 0.2073 0.3399; neighbours 2 Te at 2.72–2.74 Å
Te ×4 at 0.6913 0.6571 0.4455; neighbours 1 Se at 2.51 Å, 2 Te at 2.77–2.99 Å
Te ×4 at 0.1453 0.4405 0.9643; neighbours 1 Se at 2.55 Å, 1 Te at 2.74 Å
Te ×4 at 0.8552 0.9575 0.3558; neighbours 2 Te at 2.74–2.77 Å
Te ×4 at 0.3731 0.3452 0.2006; neighbours 3 Te at 2.74–2.99 Å
Te ×4 at 0.2358 0.9776 0.1457; neighbours 2 Te at 2.73–2.77 Å
Se ×4 at 0.9087 0.7755 0.0364; neighbours 2 Te at 2.51–2.55 Å
Cl ×4 at 0.4156 0.6303 0.3041; neighbours 1 Hf at 2.48 Å
Cl ×4 at 0.4322 0.8848 0.0407; neighbours 1 Hf at 2.46 Å
Cl ×4 at 0.1764 0.7128 0.9897; neighbours 1 Hf at 2.43 Å
Cl ×4 at 0.1719 0.5262 0.3663; neighbours 1 Hf at 2.47 Å
Cl ×4 at 0.4236 0.8814 0.4270; neighbours 1 Hf at 2.42 Å
Cl ×4 at 0.1392 0.7886 0.2542; neighbours 1 Hf at 2.45 Å
Volume 467.7 Å³ per formula unit, formation energy -1191 kJ/mol

### HfTe8Cl6
Space group P-1 (No. 2), 30 atoms in the conventional cell
Cell: a = 6.872 Å, b = 8.623 Å, c = 16.711 Å, α = 104.14 °, β = 98.86 °, γ = 93.88 °
Hf ×1 at 0.0000 0.0000 0.5000; neighbours 6 Cl at 2.44–2.47 Å
Hf ×1 at 0.0000 0.0000 0.0000; neighbours 6 Cl at 2.43–2.46 Å
Te ×2 at 0.5492 0.7149 0.6001; neighbours 2 Te at 2.73–2.75 Å
Te ×2 at 0.2215 0.6708 0.6717; neighbours 2 Te at 2.72–2.75 Å
Te ×2 at 0.2059 0.4509 0.2275; neighbours 3 Te at 2.73–3.01 Å
Te ×2 at 0.5444 0.2700 0.1747; neighbours 3 Te at 2.72–3.01 Å
Te ×2 at 0.6400 0.4137 0.6062; neighbours 2 Te at 2.73 Å
Te ×2 at 0.7134 0.4910 0.1029; neighbours 2 Te at 2.72–2.77 Å
Te ×2 at 0.7326 0.2939 0.8387; neighbours 2 Te at 2.72 Å
Te ×2 at 0.3370 0.2465 0.7763; neighbours 2 Te at 2.72 Å
Cl ×2 at 0.8889 0.0943 0.6338; neighbours 1 Hf at 2.44 Å
Cl ×2 at 0.6608 0.9766 0.4248; neighbours 1 Hf at 2.44 Å
Cl ×2 at 0.9407 0.7187 0.5084; neighbours 1 Hf at 2.47 Å
Cl ×2 at 0.9976 0.9393 0.8498; neighbours 1 Hf at 2.43 Å
Cl ×2 at 0.6815 0.1076 0.9777; neighbours 1 Hf at 2.45 Å
Cl ×2 at 0.8324 0.7300 0.9848; neighbours 1 Hf at 2.46 Å
Volume 471.5 Å³ per formula unit, formation energy -1182 kJ/mol